## Relaxed crystal structures (calculated, from a machine-learned potential, ±0.05 eV/atom)

### CsCu2Cl3
Space group Cmcm (No. 63), 24 atoms in the conventional cell
Cell: a = 9.464 Å, b = 11.667 Å, c = 5.468 Å
Cs ×4 at 0.0000 0.8148 0.2500; neighbours 10 Cl at 3.48–4.13 Å
Cu ×8 at 0.3337 0.0000 0.5000; neighbours 4 Cl at 2.29–2.45 Å
Cl ×4 at 0.0000 0.3891 0.2500; neighbours 4 Cu at 2.45 Å, 2 Cs at 3.62 Å
Cl ×8 at 0.2134 0.1231 0.2500; neighbours 2 Cu at 2.29 Å, 4 Cs at 3.48–4.13 Å
Volume 150.9 Å³ per formula unit, formation energy -1.274 eV/atom

### K6U5As2O23
Space group P2_1/c (No. 14), 72 atoms in the conventional cell
Cell: a = 6.830 Å, b = 24.639 Å, c = 7.115 Å, β = 98.88 °
K ×4 at 0.8683 0.3848 0.7317; neighbours 8 O at 2.54–3.10 Å
K ×4 at 0.0454 0.5405 0.7658; neighbours 8 O at 2.66–3.44 Å
K ×4 at 0.7365 0.2859 0.1916; neighbours 8 O at 2.70–3.47 Å
U ×4 at 0.4056 0.4184 0.9841; neighbours 7 O at 1.85–2.50 Å
U ×4 at 0.3449 0.3562 0.4699; neighbours 7 O at 1.82–2.40 Å
U ×2 at 0.5000 0.5000 0.5000; neighbours 6 O at 1.85–2.25 Å
As ×4 at 0.2127 0.2950 0.9527; neighbours 4 O at 1.65–1.71 Å
O ×4 at 0.9698 0.2874 0.9178; neighbours 1 As at 1.65 Å, 3 K at 2.70–2.78 Å
O ×4 at 0.3439 0.2379 0.9723; neighbours 1 As at 1.66 Å, 1 U at 2.32 Å, 1 K at 3.12 Å
O ×4 at 0.3018 0.3352 0.1426; neighbours 1 As at 1.71 Å, 2 U at 2.36–2.49 Å, 1 K at 3.18 Å
O ×4 at 0.2923 0.3367 0.7882; neighbours 1 As at 1.71 Å, 2 U at 2.40–2.50 Å, 1 K at 3.10 Å
O ×4 at 0.6614 0.3918 0.0349; neighbours 1 U at 1.85 Å, 3 K at 2.76–2.85 Å
O ×4 at 0.1446 0.4416 0.9354; neighbours 1 U at 1.85 Å, 3 K at 2.60–2.76 Å
O ×2 at 0.5000 0.5000 0.0000; neighbours 2 U at 2.11 Å, 2 K at 3.44 Å
O ×4 at 0.4366 0.4279 0.6726; neighbours 3 U at 2.24–2.30 Å, 1 K at 3.10 Å
O ×4 at 0.6034 0.5683 0.7010; neighbours 3 U at 2.25–2.28 Å, 1 K at 3.06 Å
O ×4 at 0.6069 0.3398 0.4896; neighbours 1 U at 1.82 Å, 3 K at 2.54–3.47 Å
O ×4 at 0.0789 0.3689 0.4346; neighbours 1 U at 1.82 Å, 3 K at 2.71–3.38 Å
O ×4 at 0.2389 0.5223 0.4751; neighbours 1 U at 1.85 Å, 3 K at 2.66–2.84 Å
Volume 591.5 Å³ per formula unit, formation energy -2.796 eV/atom

### BaCu2Se2
Space group Pnma (No. 62), 20 atoms in the conventional cell
Cell: a = 9.511 Å, b = 4.188 Å, c = 10.732 Å
Ba ×4 at 0.2582 0.7500 0.1775; neighbours 8 Se at 3.20–4.10 Å
Cu ×4 at 0.5790 0.2500 0.5442; neighbours 4 Se at 2.48–2.55 Å
Cu ×4 at 0.4425 0.7500 0.8882; neighbours 4 Se at 2.44–2.62 Å
Se ×4 at 0.3401 0.2500 0.9624; neighbours 4 Cu at 2.44–2.62 Å, 4 Ba at 3.20–4.10 Å
Se ×4 at 0.0216 0.7500 0.8303; neighbours 4 Cu at 2.46–2.55 Å, 4 Ba at 3.38 Å
Volume 106.9 Å³ per formula unit, formation energy -1.155 eV/atom

### Ce2RuP2O
Space group P-3m1 (No. 164), 6 atoms in the conventional cell
Cell: a = 3.857 Å, c = 8.071 Å
Ce ×2 at 0.3333 0.6667 0.1760; neighbours 3 O at 2.64 Å, 4 P at 2.79–3.55 Å, 3 Ru at 3.43 Å
P ×2 at 0.3333 0.6667 0.6164; neighbours 3 Ru at 2.42 Å, 4 Ce at 2.79–3.55 Å
Ru ×1 at 0.0000 0.0000 0.5000; neighbours 6 P at 2.42 Å, 6 Ce at 3.43 Å
O ×1 at 0.0000 0.0000 0.0000; neighbours 6 Ce at 2.64 Å
Volume 104.0 Å³ per formula unit, formation energy -1.774 eV/atom

### Li2HgO2
Space group I4/mmm (No. 139), 10 atoms in the conventional cell
Cell: a = 3.023 Å, c = 12.508 Å
Li ×4 at 0.5000 0.5000 0.8115; neighbours 5 O at 1.93–2.17 Å
Hg ×2 at 0.5000 0.5000 0.5000; neighbours 2 O at 1.97 Å
O ×4 at 0.5000 0.5000 0.6576; neighbours 5 Li at 1.93–2.17 Å, 1 Hg at 1.97 Å
Volume 57.1 Å³ per formula unit, formation energy -1.411 eV/atom

### Y3SOF5
Space group Pm (No. 6), 20 atoms in the conventional cell
Cell: a = 9.270 Å, b = 3.635 Å, c = 9.322 Å, β = 119.57 °
Y ×1 at 0.5842 0.5000 0.8677; neighbours 2 O at 2.29–2.32 Å, 5 F at 2.31–2.39 Å, 2 S at 2.86 Å
Y ×1 at 0.1318 0.5000 0.7290; neighbours 1 O at 2.22 Å, 6 F at 2.25–2.47 Å, 2 S at 2.84 Å
Y ×1 at 0.2990 0.5000 0.4146; neighbours 1 O at 2.23 Å, 6 F at 2.25–2.43 Å, 2 S at 2.84 Å
Y ×1 at 0.4037 0.0000 0.1038; neighbours 5 F at 2.27–2.41 Å, 2 O at 2.27 Å, 2 S at 2.96 Å
Y ×1 at 0.8776 0.0000 0.2851; neighbours 7 F at 2.26–2.37 Å, 2 S at 2.83 Å
Y ×1 at 0.7046 0.0000 0.5976; neighbours 5 F at 2.26–2.48 Å, 2 O at 2.28 Å, 2 S at 2.95 Å
S ×1 at 0.6706 0.5000 0.3328; neighbours 6 Y at 2.83–2.96 Å
S ×1 at 0.3265 0.0000 0.6615; neighbours 6 Y at 2.84–2.86 Å
O ×1 at 0.5643 0.5000 0.6129; neighbours 4 Y at 2.23–2.29 Å
O ×1 at 0.3840 0.5000 0.9488; neighbours 4 Y at 2.22–2.32 Å
F ×1 at 0.8426 0.5000 0.1195; neighbours 3 Y at 2.30–2.39 Å
F ×1 at 0.8875 0.5000 0.7254; neighbours 3 Y at 2.25–2.37 Å
F ×1 at 0.2738 0.5000 0.1618; neighbours 3 Y at 2.25–2.39 Å
F ×1 at 0.1440 0.0000 0.8823; neighbours 3 Y at 2.27 Å
F ×1 at 0.1205 0.0000 0.2836; neighbours 3 Y at 2.26–2.35 Å
F ×1 at 0.7302 0.0000 0.8519; neighbours 3 Y at 2.26–2.31 Å
F ×1 at 0.0461 0.5000 0.4327; neighbours 4 Y at 2.35–2.47 Å
F ×1 at 0.4294 0.0000 0.3737; neighbours 4 Y at 2.32–2.41 Å
F ×1 at 0.6232 0.0000 0.0473; neighbours 4 Y at 2.31–2.38 Å
F ×1 at 0.9564 0.0000 0.5682; neighbours 4 Y at 2.37–2.48 Å
Volume 136.6 Å³ per formula unit, formation energy -4.089 eV/atom

### TlC
Space group P6_3mc (No. 186), 4 atoms in the conventional cell
Cell: a = 3.659 Å, c = 6.231 Å
Tl ×2 at 0.6667 0.3333 0.8672; neighbours 4 C at 2.24–2.29 Å
C ×2 at 0.6667 0.3333 0.5078; neighbours 4 Tl at 2.24–2.29 Å
Volume 36.1 Å³ per formula unit, formation energy 1.928 eV/atom

### LaNO4
Space group Pmmn (No. 59), 12 atoms in the conventional cell, origin choice 2
Cell: a = 4.010 Å, b = 4.715 Å, c = 8.027 Å
La ×2 at 0.2500 0.2500 0.6323; neighbours 9 O at 2.39–2.77 Å
N ×2 at 0.2500 0.2500 0.1295; neighbours 3 O at 1.22–1.26 Å
O ×2 at 0.2500 0.2500 0.9776; neighbours 1 N at 1.22 Å, 1 La at 2.77 Å
O ×2 at 0.7500 0.2500 0.4711; neighbours 4 La at 2.39–2.50 Å
O ×4 at 0.7500 0.9782 0.7898; neighbours 1 N at 1.26 Å, 2 La at 2.69 Å
Volume 75.9 Å³ per formula unit, formation energy -1.787 eV/atom